## Relaxed crystal structures (calculated, ±0.05 eV/atom)

MoB3
Space group R-3m (No. 166), 24 atoms in the conventional cell
Cell: a = 5.200 Å, c = 9.349 Å
B ×18 at 0.6683 0.6667 0.6667
Mo ×6 at 0.0000 0.0000 0.1648
Volume 36.5 Å³ per formula unit, formation energy -0.280 eV/atom

NaBaCrF6
Space group Pna2_1 (No. 33), 72 atoms in the conventional cell
Cell: a = 18.814 Å, b = 5.492 Å, c = 9.934 Å
Ba ×4 at 0.6101 0.7600 0.3690
Ba ×4 at 0.6389 0.2667 0.9999
Na ×4 at 0.5681 0.2705 0.6358
Na ×4 at 0.8147 0.2580 0.2327
Cr ×4 at 0.9926 0.2750 0.2586
Cr ×4 at 0.7438 0.2465 0.6084
F ×4 at 0.5624 0.0276 0.1728
F ×4 at 0.9286 0.3555 0.1165
F ×4 at 0.5308 0.4945 0.1619
F ×4 at 0.6724 0.4574 0.5425
F ×4 at 0.6890 0.5380 0.1949
F ×4 at 0.8084 0.3077 0.4658
F ×4 at 0.9188 0.0709 0.3235
F ×4 at 0.7166 0.0131 0.2043
F ×4 at 0.9652 0.5666 0.3501
F ×4 at 0.6790 0.1751 0.7505
F ×4 at 0.5560 0.2950 0.4020
F ×4 at 0.7861 0.4586 0.0165
Volume 128.3 Å³ per formula unit, formation energy -3.459 eV/atom

SrMgLaMnRuO6
Space group P1 (No. 1), 11 atoms in the conventional cell
Cell: a = 5.389 Å, b = 5.723 Å, c = 5.727 Å, α = 62.75 °, β = 79.50 °, γ = 63.07 °
Sr ×1 at 0.6625 0.7656 0.8082
La ×1 at 0.4037 0.2011 0.1721
Mg ×1 at 0.8211 0.4169 0.4242
Mn ×1 at 0.2328 0.5719 0.5536
Ru ×1 at 0.0329 0.9933 0.9860
O ×1 at 0.2077 0.1960 0.6109
O ×1 at 0.4069 0.7489 0.2122
O ×1 at 0.9122 0.2780 0.1505
O ×1 at 0.1638 0.6847 0.8530
O ×1 at 0.6643 0.2410 0.7645
O ×1 at 0.8493 0.7836 0.3457
Volume 139.9 Å³ per formula unit, formation energy -2.435 eV/atom

K2LiNd4Nb2O12
Space group P1 (No. 1), 21 atoms in the conventional cell
Cell: a = 5.697 Å, b = 6.875 Å, c = 8.673 Å, α = 102.56 °, β = 90.00 °, γ = 114.46 °
K ×1 at 0.1002 0.2488 0.4859
K ×1 at 0.8621 0.7726 0.5262
Li ×1 at 0.4667 0.9897 0.4997
Nd ×1 at 0.1052 0.2570 0.9270
Nd ×1 at 0.5557 0.1580 0.2027
Nd ×1 at 0.3903 0.8271 0.8037
Nd ×1 at 0.8533 0.7524 0.0891
Nb ×1 at 0.6487 0.3438 0.7178
Nb ×1 at 0.3014 0.6486 0.2806
O ×1 at 0.9826 0.5383 0.8379
O ×1 at 0.1943 0.9054 0.3100
O ×1 at 0.2255 0.0016 0.0026
O ×1 at 0.7576 0.1069 0.7093
O ×1 at 0.6634 0.9047 0.3094
O ×1 at 0.7299 0.0015 0.0027
O ×1 at 0.3023 0.1068 0.7087
O ×1 at 0.9660 0.4612 0.1626
O ×1 at 0.6491 0.3451 0.5060
O ×1 at 0.3189 0.6865 0.5107
O ×1 at 0.4492 0.4612 0.1623
O ×1 at 0.5090 0.5382 0.8379
Volume 300.3 Å³ per formula unit, formation energy -3.118 eV/atom

LaYPb2
Space group I4/mmm (No. 139), 8 atoms in the conventional cell
Cell: a = 5.070 Å, c = 8.859 Å
La ×2 at 0.0000 0.0000 0.5000
Y ×2 at 0.0000 0.0000 0.0000
Pb ×4 at 0.5000 0.0000 0.2500
Volume 113.9 Å³ per formula unit, formation energy -0.674 eV/atom

Zr2N2O
Space group P1 (No. 1), 40 atoms in the conventional cell
Cell: a = 8.733 Å, b = 8.740 Å, c = 8.759 Å, α = 109.41 °, β = 109.54 °, γ = 109.34 °
Zr ×1 at 0.4871 0.4996 0.5002
Zr ×1 at 0.7908 0.5401 0.2504
Zr ×1 at 0.5291 0.7517 0.2797
Zr ×1 at 0.0311 0.7438 0.7821
Zr ×1 at 0.7058 0.9647 0.7505
Zr ×1 at 0.0001 0.5111 0.0039
Zr ×1 at 0.2519 0.2911 0.0329
Zr ×1 at 0.5090 0.9981 0.0013
Zr ×1 at 0.0059 0.9960 0.4958
Zr ×1 at 0.7576 0.2172 0.4677
Zr ×1 at 0.7472 0.7126 0.9707
Zr ×1 at 0.2479 0.7859 0.5307
Zr ×1 at 0.2820 0.0305 0.2481
Zr ×1 at 0.4634 0.2513 0.7183
Zr ×1 at 0.9742 0.2504 0.2201
Zr ×1 at 0.2133 0.4572 0.7495
N ×1 at 0.2303 0.2607 0.2680
N ×1 at 0.4615 0.7284 0.4897
N ×1 at 0.7566 0.7708 0.2292
N ×1 at 0.4926 0.9610 0.2319
N ×1 at 0.0441 0.5279 0.2720
N ×1 at 0.9896 0.7622 0.5368
N ×1 at 0.2735 0.5412 0.0357
N ×1 at 0.2380 0.2243 0.7726
N ×1 at 0.0329 0.7751 0.0428
N ×1 at 0.9514 0.4685 0.7255
N ×1 at 0.0047 0.2363 0.4630
N ×1 at 0.7405 0.9698 0.0101
N ×1 at 0.5117 0.0436 0.7755
N ×1 at 0.2294 0.9884 0.4537
N ×1 at 0.7280 0.4536 0.9668
N ×1 at 0.4629 0.5132 0.7337
O ×1 at 0.5352 0.4798 0.2607
O ×1 at 0.7190 0.2716 0.2368
O ×1 at 0.7712 0.7357 0.7245
O ×1 at 0.9669 0.2232 0.9467
O ×1 at 0.7770 0.0203 0.5538
O ×1 at 0.5478 0.2778 0.5123
O ×1 at 0.2752 0.7328 0.7712
O ×1 at 0.2636 0.0325 0.9854
Volume 64.4 Å³ per formula unit, formation energy -2.310 eV/atom

SrZn13
Space group Fm-3c (No. 226), 112 atoms in the conventional cell
Cell: a = 12.222 Å
Sr ×8 at 0.7500 0.7500 0.7500
Zn ×96 at 0.1793 0.3798 0.5000
Zn ×8 at 0.0000 0.5000 0.0000
Volume 228.2 Å³ per formula unit, formation energy -0.168 eV/atom

Na2EuMnO6
Space group P1 (No. 1), 10 atoms in the conventional cell
Cell: a = 5.238 Å, b = 5.526 Å, c = 5.580 Å, α = 96.54 °, β = 116.10 °, γ = 115.80 °
Na ×1 at 0.4749 0.7304 0.2705
Na ×1 at 0.4578 0.2155 0.7229
Eu ×1 at 0.9924 0.0021 0.0017
Mn ×1 at 0.9925 0.4828 0.5201
O ×1 at 0.9546 0.2001 0.6429
O ×1 at 0.0149 0.7646 0.3126
O ×1 at 0.1897 0.7850 0.8302
O ×1 at 0.9038 0.3369 0.1616
O ×1 at 0.4706 0.6251 0.6634
O ×1 at 0.5490 0.3575 0.3740
Volume 120.9 Å³ per formula unit, formation energy -1.681 eV/atom